## Crystal structures (computed, machine-learned potential, ±0.05 eV/atom)

ZnSiP2
Space group Fm-3m (No. 225), 16 atoms in the conventional cell
Cell: a = 6.200 Å
Zn ×4 at 0.0000 0.5000 0.0000; neighbours 8 P at 2.68 Å
Si ×4 at 0.0000 0.0000 0.0000
P ×8 at 0.2500 0.2500 0.2500; neighbours 4 Zn at 2.68 Å
Volume 59.6 Å³ per formula unit, formation energy 0.522 eV/atom

SmP5
Space group P2_1/m (No. 11), 12 atoms in the conventional cell
Cell: a = 4.910 Å, b = 9.479 Å, c = 5.395 Å, β = 102.83 °
Sm ×2 at 0.0155 0.7500 0.8549; neighbours 8 P at 2.96–3.01 Å, 2 Sm at 4.91 Å
P ×2 at 0.2830 0.7500 0.4045; neighbours 2 P at 2.21 Å, 2 Sm at 2.96–3.01 Å
P ×4 at 0.6190 0.5909 0.4581; neighbours 3 P at 2.16–2.21 Å, 1 Sm at 2.97 Å
P ×4 at 0.7127 0.5324 0.0987; neighbours 2 P at 2.16–2.21 Å, 2 Sm at 2.98–3.01 Å
Volume 122.4 Å³ per formula unit, formation energy −0.629 eV/atom

SmP3
Space group Cm (No. 8), 8 atoms in the conventional cell
Cell: a = 10.571 Å, b = 3.660 Å, c = 4.056 Å, β = 94.44 °
Sm ×2 at 0.5352 0.5000 0.8900; neighbours 9 P at 2.85–3.07 Å, 4 Sm at 3.66–4.06 Å
P ×2 at 0.7533 0.5000 0.4367; neighbours 3 P at 2.19–2.35 Å, 2 Sm at 3.06 Å
P ×2 at 0.7548 0.0000 0.7990; neighbours 2 P at 2.35 Å, 3 Sm at 2.96–3.00 Å
P ×2 at 0.9568 0.5000 0.3743; neighbours 1 P at 2.19 Å, 4 Sm at 2.85 Å
Volume 78.2 Å³ per formula unit, formation energy −0.807 eV/atom

Sn3P
Space group Fm-3m (No. 225), 16 atoms in the conventional cell
Cell: a = 7.172 Å
Sn ×8 at 0.7500 0.2500 0.2500; neighbours 4 Sn at 3.11 Å
Sn ×4 at 0.0000 0.0000 0.0000; neighbours 8 Sn at 3.11 Å
P ×4 at 0.0000 0.5000 0.0000
Volume 92.2 Å³ per formula unit, formation energy 0.298 eV/atom

* * *

## Crystal structures (±0.05 eV per atom)

### SnP
Space group P-3m1 (No. 164), 4 atoms in the conventional cell
Cell: a = 4.072 Å, c = 6.850 Å
Sn ×2 at 0.3333 0.6667 0.6649; neighbours 3 P at 2.64 Å, 3 Sn at 3.26 Å
P ×2 at 0.0000 0.0000 0.8406; neighbours 1 P at 2.18 Å, 3 Sn at 2.64 Å
Volume 49.2 Å³ per formula unit, formation energy 0.01 eV per formula unit

### Sn16P15
Space group P1 (No. 1), 31 atoms in the conventional cell
Cell: a = 4.182 Å, b = 4.820 Å, c = 37.025 Å, α = 88.30 °, β = 87.07 °, γ = 80.09 °
Sn ×1 at 0.8230 0.0205 0.0610; neighbours 3 P at 2.60–2.79 Å, 2 Sn at 3.11–3.44 Å
Sn ×1 at 0.6903 0.4027 0.1435; neighbours 3 P at 2.64–2.69 Å, 1 Sn at 3.06 Å
Sn ×1 at 0.7666 0.0713 0.3269; neighbours 4 P at 2.66–3.07 Å, 2 Sn at 3.17–3.28 Å
Sn ×1 at 0.5784 0.3709 0.4337; neighbours 3 P at 2.68–2.75 Å, 2 Sn at 3.17–3.26 Å
Sn ×1 at 0.2966 0.1178 0.5090; neighbours 1 P at 2.80 Å, 5 Sn at 2.91–3.26 Å
Sn ×1 at 0.6124 0.9835 0.6207; neighbours 3 P at 2.60–2.70 Å, 2 Sn at 2.96–3.25 Å
Sn ×1 at 0.7685 0.3749 0.8222; neighbours 2 P at 2.59–2.68 Å, 3 Sn at 2.91–2.97 Å
Sn ×1 at 0.0652 0.0048 0.9516; neighbours 2 P at 2.63–2.66 Å, 4 Sn at 3.03–3.44 Å
Sn ×1 at 0.3376 0.3771 0.0096; neighbours 2 P at 2.58–2.77 Å, 4 Sn at 3.11–3.44 Å
Sn ×1 at 0.2280 0.7544 0.1980; neighbours 3 P at 2.62–2.74 Å, 2 Sn at 3.06–3.25 Å
Sn ×1 at 0.2503 0.3775 0.2726; neighbours 3 P at 2.66–2.73 Å, 3 Sn at 3.17–3.28 Å
Sn ×1 at 0.9019 0.7079 0.4900; neighbours 2 P at 2.67–3.07 Å, 4 Sn at 2.91–3.17 Å
Sn ×1 at 0.1904 0.4373 0.5814; neighbours 3 P at 2.60–2.69 Å, 2 Sn at 2.96–3.11 Å
Sn ×1 at 0.2448 0.1684 0.6980; neighbours 3 P at 2.67–2.75 Å, 1 Sn at 3.25 Å
Sn ×1 at 0.1763 0.8079 0.8179; neighbours 2 P at 2.75–2.95 Å, 3 Sn at 2.91–2.97 Å
Sn ×1 at 0.5515 0.4950 0.9281; neighbours 2 P at 2.57–2.63 Å, 4 Sn at 3.03–3.44 Å
P ×1 at 0.6454 0.0148 0.2278; neighbours 1 P at 2.19 Å, 3 Sn at 2.62–2.74 Å
P ×1 at 0.2510 0.2519 0.3774; neighbours 2 P at 2.22–2.27 Å, 3 Sn at 2.68–3.07 Å
P ×1 at 0.1502 0.7028 0.6443; neighbours 3 Sn at 2.60–2.67 Å
P ×1 at 0.8537 0.8358 0.8908; neighbours 1 P at 2.19 Å, 3 Sn at 2.57–2.95 Å
P ×1 at 0.5814 0.2321 0.7581; neighbours 2 P at 2.24 Å, 2 Sn at 2.68–2.75 Å
P ×1 at 0.8743 0.6516 0.3794; neighbours 2 P at 2.20–2.27 Å, 2 Sn at 2.75 Å
P ×1 at 0.3840 0.7609 0.0942; neighbours 1 P at 2.20 Å, 3 Sn at 2.63–2.79 Å
P ×1 at 0.6789 0.7254 0.2749; neighbours 1 P at 2.19 Å, 3 Sn at 2.66 Å
P ×1 at 0.2622 0.0629 0.1384; neighbours 1 P at 2.20 Å, 3 Sn at 2.64–2.66 Å
P ×1 at 0.6321 0.7243 0.5569; neighbours 5 Sn at 2.60–2.80 Å
P ×1 at 0.0703 0.9369 0.4145; neighbours 2 P at 2.20–2.22 Å, 2 Sn at 2.75–3.07 Å
P ×1 at 0.7411 0.5551 0.7196; neighbours 2 P at 2.20–2.24 Å, 1 Sn at 2.67 Å
P ×1 at 0.4531 0.1676 0.8755; neighbours 1 P at 2.19 Å, 2 Sn at 2.59–2.63 Å
P ×1 at 0.8008 0.7252 0.0037; neighbours 4 Sn at 2.58–2.77 Å
P ×1 at 0.9701 0.8566 0.7484; neighbours 2 P at 2.20–2.24 Å, 2 Sn at 2.69–2.75 Å
Volume 734.1 Å³ per formula unit, formation energy 3.59 eV per formula unit

### SnP
Space group I4mm (No. 107), 4 atoms in the conventional cell
Cell: a = 3.811 Å, c = 5.975 Å
Sn ×2 at 0.5000 0.5000 0.4970; neighbours 5 P at 2.59–2.72 Å
P ×2 at 0.0000 0.0000 0.4311; neighbours 5 Sn at 2.59–2.72 Å
Volume 43.4 Å³ per formula unit, formation energy -0.07 eV per formula unit

### SnP3
Space group R-3m (No. 166), 24 atoms in the conventional cell
Cell: a = 7.331 Å, c = 10.532 Å
Sn ×6 at 0.6667 0.3333 0.0775; neighbours 6 P at 2.65–2.91 Å
P ×18 at 0.4871 0.9742 0.7173; neighbours 2 P at 2.22 Å, 2 Sn at 2.65–2.91 Å
Volume 81.7 Å³ per formula unit, formation energy -0.13 eV per formula unit